# Relaxed crystal structures (calculated, ±0.05 eV/atom)

### EuPtSi
Space group P2_13 (No. 198), 12 atoms in the conventional cell
Cell: a = 6.418 Å
Eu ×4 at 0.3718 0.8718 0.6282; neighbours 7 Pt at 3.18–3.75 Å, 7 Si at 3.22–3.69 Å, 6 Eu at 3.93 Å
Si ×4 at 0.6614 0.1614 0.3386; neighbours 3 Pt at 2.32 Å, 7 Eu at 3.22–3.69 Å
Pt ×4 at 0.0855 0.5855 0.9145; neighbours 3 Si at 2.32 Å, 7 Eu at 3.18–3.75 Å
Volume 66.1 Å³ per formula unit, formation energy -0.973 eV/atom

### CuTiO3
Space group P4mm (No. 99), 5 atoms in the conventional cell
Cell: a = 3.857 Å, c = 4.129 Å
Ti ×1 at 0.5000 0.5000 0.3909; neighbours 6 O at 1.67–2.46 Å
Cu ×1 at 0.0000 0.0000 0.6063; neighbours 4 O at 1.97 Å
O ×2 at 0.5000 0.0000 0.5077; neighbours 2 Cu at 1.97 Å, 2 Ti at 1.99 Å
O ×1 at 0.5000 0.5000 0.9875; neighbours 2 Ti at 1.67–2.46 Å
Volume 61.4 Å³ per formula unit, formation energy -2.093 eV/atom